# Mixtures of solids and their lowest-energy products at 0 K (calculated)

CsBr + PaBr5: no products of lower energy found

Ca3N2 + BN -> Ca3BN3
Formation energies (eV): Ca3N2 -4.22; BN -2.67; Ca3BN3 -8.14.
ΔE = 1×(-8.14) − 1×(-4.22) − 1×(-2.67) = -1.25 ± 0.2 eV

KBr + Co: no products of lower energy found

3 VCl5 + 2 Ru -> 2 RuCl3 + 3 VCl3
Formation energies (eV): VCl5 -6.21; Ru 0.00; RuCl3 -2.66; VCl3 -6.12.
ΔE = 2×(-2.66) + 3×(-6.12) − 3×(-6.21) − 2×(0.00) = -5.05 ± 0.4 eV

* * *

GaBr3 + CuBr2: no products of lower energy found
3 SnO2 + 4 Nd -> 3 Sn + 2 Nd2O3   -449 ± 6 kcal/mol
PbF2 + NaF: no products of lower energy found
ErCl3 + CrCl3: no products of lower energy found
Tc2O7 + 14 Rb -> 2 Tc + 7 Rb2O   -289 ± 10 kcal/mol
PtSe2 + OsSe2: no products of lower energy found

* * *

Sb2Se3 + 2 Er = 2 Sb + Er2Se3   -9.41 ± 0.3 eV
GeS2 + OsS2: no products of lower energy found
K2S + Sc = 2 K + ScS   -0.41 ± 0.14 eV
3 K2O + 2 Pm = 6 K + Pm2O3   -8.13 ± 0.2 eV

* * *

FeCl3 + TmCl3: no products of lower energy found

ZnF2 + Be = Zn + BeF2
Formation energies (kJ/mol): ZnF2 -772.5; Be 0.0; Zn 0.0; BeF2 -1035.1.
ΔE = 1×(0.0) + 1×(-1035.1) − 1×(-772.5) − 1×(0.0) ≈ -263 ± 8 kJ/mol

CdBr2 + 2 Tl = Cd + 2 TlBr
Formation energies (kJ/mol): CdBr2 -305; Tl 0; Cd 0; TlBr -165.
ΔE = 1×(0) + 2×(-165) − 1×(-305) − 2×(0) = -25 ± 10 kJ/mol

TiCl4 + ThCl4: no products of lower energy found